# Crystal structure (calculated, from a machine-learned potential, ±0.05 eV/atom)

### CrPdAs
Space group P-62m (No. 189), 9 atoms in the conventional cell
Cell: a = 6.571 Å, c = 3.642 Å
Cr ×3 at 0.6022 0.6022 0.0000
As ×2 at 0.6667 0.3333 0.5000
As ×1 at 0.0000 0.0000 0.0000
Pd ×3 at 0.2653 0.2653 0.5000
Volume 45.4 Å³ per formula unit, formation energy -0.291 eV/atom